Solid-state reactions, energies at 0 K (calculated)

Na2O + BeBr2 -> 2 NaBr + BeO   -553 ± 10 kJ/mol
3 Rb2Te + Nd2O3 -> 3 Rb2O + Nd2Te3   1022 ± 40 kJ/mol
3 CdSe + Al2S3 -> 3 CdS + Al2Se3   102 ± 30 kJ/mol
3 BeI2 + 2 GaN -> Be3N2 + 2 GaI3   -157 ± 40 kJ/mol
2 AgBr + CdTe -> Ag2Te + CdBr2   -48 ± 17 kJ/mol
6 CsCl + Gd2S3 -> 3 Cs2S + 2 GdCl3   704 ± 40 kJ/mol
Ga2S3 + Lu2Se3 -> Ga2Se3 + Lu2S3   -45 ± 30 kJ/mol
BeBr2 + ZnO -> BeO + ZnBr2   -225 ± 8 kJ/mol

---

3 CdCl2 + Nd2Te3 -> 3 CdTe + 2 NdCl3   −88 ± 10 kcal/mol
3 CdI2 + 2 GaBr3 -> 3 CdBr2 + 2 GaI3   0 ± 3 kcal/mol
2 KF + MgO -> K2O + MgF2   63 ± 2 kcal/mol
3 BeCl2 + 2 LuN -> Be3N2 + 2 LuCl3   −55 ± 10 kcal/mol
3 CdCl2 + 2 AlF3 -> 3 CdF2 + 2 AlCl3   161 ± 3 kcal/mol
3 CaS + Sr3N2 -> Ca3N2 + 3 SrS   −32 ± 9 kcal/mol
3 Li2Se + 2 GdBr3 -> 6 LiBr + Gd2Se3   −55 ± 12 kcal/mol
Na2Te + MgCl2 -> 2 NaCl + MgTe   −16 ± 4 kcal/mol

---

3 CdS + Ga2O3 = 3 CdO + Ga2S3
Formation energies (eV): CdS -1.60; Ga2O3 -11.39; CdO -2.66; Ga2S3 -4.34.
ΔE = 3×(-2.66) + 1×(-4.34) − 3×(-1.60) − 1×(-11.39) = 3.87 ± 0.3 eV

3 SrO + La2Te3 = 3 SrTe + La2O3
Formation energies (eV): SrO -6.148; La2Te3 -9.143; SrTe -4.043; La2O3 -18.572.
ΔE = 3×(-4.043) + 1×(-18.572) − 3×(-6.148) − 1×(-9.143) ≈ -3.11 ± 0.3 eV

Na2Se + MgI2 = 2 NaI + MgSe
Formation energies (eV): Na2Se -3.805; MgI2 -3.808; NaI -3.005; MgSe -3.044.
ΔE = 2×(-3.005) + 1×(-3.044) − 1×(-3.805) − 1×(-3.808) ≈ -1.44 ± 0.18 eV

Cs2Se + 2 AgBr = 2 CsBr + Ag2Se
Formation energies (eV): Cs2Se -3.876; AgBr -0.974; CsBr -4.146; Ag2Se -0.429.
ΔE = 2×(-4.146) + 1×(-0.429) − 1×(-3.876) − 2×(-0.974) ≈ -2.90 ± 0.2 eV

3 Li2O + Al2Se3 = 3 Li2Se + Al2O3
Formation energies (eV): Li2O -6.229; Al2Se3 -5.270; Li2Se -4.360; Al2O3 -17.463.
ΔE = 3×(-4.360) + 1×(-17.463) − 3×(-6.229) − 1×(-5.270) ≈ -6.59 ± 0.4 eV

3 Cs2O + 2 YBr3 = 6 CsBr + Y2O3
Formation energies (eV): Cs2O -3.516; YBr3 -8.644; CsBr -4.146; Y2O3 -19.940.
ΔE = 6×(-4.146) + 1×(-19.940) − 3×(-3.516) − 2×(-8.644) ≈ -16.98 ± 0.3 eV

---

3 Cs2S + Gd2Se3 ⟶ 3 Cs2Se + Gd2S3
Formation energies (kcal/mol): Cs2S -86.3; Gd2Se3 -249.6; Cs2Se -89.4; Gd2S3 -276.1.
ΔE = 3×(-89.4) + 1×(-276.1) − 3×(-86.3) − 1×(-249.6) ≈ -36 ± 10 kcal/mol

4 GaBr3 + 3 HfO2 ⟶ 2 Ga2O3 + 3 HfBr4
Formation energies (kcal/mol): GaBr3 -89.2; HfO2 -268.2; Ga2O3 -262.6; HfBr4 -169.4.
ΔE = 2×(-262.6) + 3×(-169.4) − 4×(-89.2) − 3×(-268.2) ≈ 128 ± 10 kcal/mol